Polymorphs of Y3Th (computed, ±7 meV/atom)

1) P6_3/mmc, 131.2 Å³ per formula unit, energy above the lowest 0 meV/atom
   Y: 4 Th at 3.56–3.62 Å, 8 Y at 3.57–3.64 Å
   Th: 12 Y at 3.56–3.62 Å, 6 Th at 5.08 Å

2) I4/mmm, 129.6 Å³ per formula unit, energy above the lowest 2 meV/atom
   Y: 8 Y at 3.57–3.59 Å, 4 Th at 3.57 Å
   Y: 8 Y at 3.57 Å, 4 Th at 3.59 Å
   Th: 12 Y at 3.57–3.59 Å, 4 Th at 5.08 Å